# Crystal structures of SrLaMnTiO6 (computed, ±6 kJ/mol)

1) P-1, 118.3 Å³ per formula unit, relative energy 0.0 kJ/mol; a = 5.533 Å, b = 7.831 Å, c = 10.920 Å, α = 90.6 °, β = 90.7 °, γ = 90.4 °
   Sr: 12 O at 2.51–3.10 Å
   La: 12 O at 2.43–3.14 Å
   Ti: 6 O at 1.89–2.00 Å
   Mn: 6 O at 1.89–2.11 Å
   O: 0 to 2 Ti at 1.89–2.00 Å, 0 to 4 Sr at 2.51–3.10 Å, 0 to 4 La at 2.43–3.14 Å, 0 to 2 Mn at 1.89–2.11 Å
2) P1, 118.7 Å³ per formula unit, relative energy 9.0 kJ/mol; a = 5.569 Å, b = 5.588 Å, c = 7.640 Å, α = 89.7 °, β = 89.7 °, γ = 86.7 °
   Sr: 12 O at 2.50–3.13 Å
   La: 12 O at 2.45–3.23 Å
   Ti: 6 O at 1.91–1.98 Å
   Mn: 6 O at 1.91–2.18 Å
   O: 1 Mn at 1.91–2.18 Å, 1 Ti at 1.91–1.98 Å, 2 La at 2.45–3.23 Å, 2 Sr at 2.50–3.13 Å
3) P1, 118.4 Å³ per formula unit, relative energy 9.7 kJ/mol; a = 5.397 Å, b = 5.402 Å, c = 5.545 Å, α = 119.0 °, β = 118.4 °, γ = 90.2 °
   Sr: 12 O at 2.50–3.11 Å
   La: 12 O at 2.44–3.16 Å
   Ti: 6 O at 1.92–1.98 Å
   Mn: 6 O at 1.91–2.16 Å
   O: 1 Mn at 1.91–2.16 Å, 1 Ti at 1.92–1.98 Å, 2 Sr at 2.50–3.11 Å, 2 La at 2.44–3.16 Å
4) P1, 118.8 Å³ per formula unit, relative energy 8.1 kJ/mol; a = 5.480 Å, b = 5.536 Å, c = 9.477 Å, α = 74.0 °, β = 74.1 °, γ = 60.7 °
   Sr: 12 O at 2.46–3.12 Å
   La: 12 O at 2.40–3.22 Å
   Ti: 6 O at 1.84–2.05 Å
   Mn: 6 O at 1.92–2.16 Å
   O: 1 Ti at 1.84–2.05 Å, 1 Mn at 1.92–2.16 Å, 2 Sr at 2.46–3.12 Å, 2 La at 2.40–3.22 Å


# Relaxed crystal structures (±0.03 eV/atom)

### Sr3La4O9
Space group P1 (No. 1), 32 atoms in the conventional cell
Cell: a = 7.524 Å, b = 9.463 Å, c = 9.645 Å, α = 69.95 °, β = 70.40 °, γ = 76.32 °
Sr ×1 at 0.8927 0.4671 0.1979; neighbours 5 O at 2.36–2.57 Å
Sr ×1 at 0.2836 0.2958 0.3223; neighbours 5 O at 2.37–2.63 Å
Sr ×1 at 0.0001 0.9778 0.5711; neighbours 6 O at 2.43–2.82 Å
Sr ×1 at 0.6529 0.3545 0.5702; neighbours 6 O at 2.39–2.84 Å
Sr ×1 at 0.8960 0.1907 0.8699; neighbours 6 O at 2.37–2.86 Å
Sr ×1 at 0.9249 0.6724 0.4320; neighbours 5 O at 2.40–2.72 Å
La ×1 at 0.3390 0.1805 0.9711; neighbours 6 O at 2.33–2.75 Å
La ×1 at 0.1706 0.8250 0.0140; neighbours 6 O at 2.37–2.52 Å
La ×1 at 0.4775 0.0073 0.6335; neighbours 6 O at 2.34–2.67 Å
La ×1 at 0.4310 0.7994 0.3625; neighbours 4 O at 2.27–2.35 Å
La ×1 at 0.5649 0.5180 0.9002; neighbours 5 O at 2.30–2.42 Å
La ×1 at 0.7756 0.1300 0.2550; neighbours 6 O at 2.32–2.70 Å
La ×1 at 0.7010 0.8444 0.9628; neighbours 6 O at 2.32–2.52 Å
La ×1 at 0.0753 0.5611 0.7824; neighbours 6 O at 2.33–2.97 Å
O ×1 at 0.9509 0.2348 0.3953; neighbours 4 Sr at 2.43–2.59 Å, 1 La at 2.70 Å
O ×1 at 0.3345 0.0080 0.4523; neighbours 2 La at 2.29–2.34 Å, 2 Sr at 2.43–2.57 Å
O ×1 at 0.2214 0.0837 0.8265; neighbours 3 La at 2.36–2.52 Å, 1 Sr at 2.37 Å
O ×1 at 0.1586 0.7120 0.5282; neighbours 2 La at 2.27–2.33 Å, 2 Sr at 2.40–2.62 Å
O ×1 at 0.1574 0.5766 0.1875; neighbours 1 La at 2.37 Å, 3 Sr at 2.41–2.72 Å
O ×1 at 0.0339 0.8020 0.8297; neighbours 3 La at 2.40–2.42 Å, 1 Sr at 2.54 Å
O ×1 at 0.5434 0.2667 0.0810; neighbours 3 La at 2.42–2.64 Å, 2 Sr at 2.54–2.86 Å
O ×1 at 0.5379 0.2437 0.4337; neighbours 2 La at 2.37–2.42 Å, 2 Sr at 2.37–2.39 Å
O ×1 at 0.3823 0.4264 0.7927; neighbours 3 La at 2.38–2.42 Å, 1 Sr at 2.57 Å
O ×1 at 0.3729 0.9101 0.1205; neighbours 4 La at 2.35–2.49 Å
O ×1 at 0.4842 0.7816 0.8478; neighbours 4 La at 2.34–2.52 Å
O ×1 at 0.6724 0.0864 0.7748; neighbours 3 La at 2.40–2.75 Å, 3 Sr at 2.63–2.82 Å
O ×1 at 0.8480 0.4669 0.7078; neighbours 2 La at 2.39–2.49 Å, 3 Sr at 2.56–2.84 Å
O ×1 at 0.6740 0.6031 0.3760; neighbours 1 La at 2.28 Å, 3 Sr at 2.41–2.45 Å
O ×1 at 0.0169 0.2763 0.0393; neighbours 3 La at 2.33–2.97 Å, 2 Sr at 2.53–2.57 Å
O ×1 at 0.7782 0.5881 0.9801; neighbours 3 La at 2.30–2.43 Å, 1 Sr at 2.36 Å
O ×1 at 0.8449 0.9465 0.1008; neighbours 3 La at 2.45–2.51 Å, 1 Sr at 2.60 Å
O ×1 at 0.7735 0.9186 0.4669; neighbours 2 La at 2.32–2.43 Å, 2 Sr at 2.42–2.49 Å
Volume 301.0 Å³ per formula unit, formation energy -3.317 eV/atom

### Sr3LaTa3O12
Space group R3m (No. 160), 57 atoms in the conventional cell
Cell: a = 5.612 Å, c = 26.997 Å
Sr ×3 at 0.0000 0.0000 0.1356; neighbours 12 O at 2.56–3.01 Å
Sr ×3 at 0.6667 0.3333 0.0469; neighbours 12 O at 2.61–2.88 Å
Sr ×3 at 0.0000 0.0000 0.2861; neighbours 12 O at 2.59–2.89 Å
La ×3 at 0.6667 0.3333 0.1929; neighbours 12 O at 2.44–3.13 Å
Ta ×3 at 0.3333 0.6667 0.2427; neighbours 6 O at 1.87–2.10 Å
Ta ×3 at 0.3333 0.6667 0.0914; neighbours 6 O at 1.88–2.10 Å
Ta ×3 at 0.0000 0.0000 0.0005; neighbours 6 O at 1.97 Å
O ×9 at 0.5004 0.0008 0.2922; neighbours 2 Ta at 1.97–2.10 Å, 3 Sr at 2.81–2.88 Å, 1 La at 3.13 Å
O ×9 at 0.1673 0.3346 0.0418; neighbours 2 Ta at 1.97–2.10 Å, 4 Sr at 2.81–3.01 Å
O ×9 at 0.1632 0.3265 0.2101; neighbours 1 Ta at 1.87 Å, 2 Sr at 2.56–2.59 Å, 2 La at 2.84 Å
O ×9 at 0.5044 0.0089 0.1240; neighbours 1 Ta at 1.88 Å, 1 La at 2.44 Å, 3 Sr at 2.61–2.82 Å
Volume 245.5 Å³ per formula unit, formation energy -3.391 eV/atom
Same arrangement of atoms: Ba3LaTa3O12